# EuCd2R2, R = P, As and Sb, space group P-3m1 (No. 164) (computed, ±0.05 eV/atom)

compound: EuCd2P2, EuCd2As2, EuCd2Sb2
a (Å): 4.311, 4.424, 4.684
c (Å): 7.132, 7.278, 7.646
R–Cd distance (Å): 2.62, 2.70, 2.85
formation energy from the elements (eV/atom): -0.717, -0.754, -0.626

* * *

# Crystal structures

### EuPtCd
Space group Pnma (No. 62), 12 atoms in the conventional cell
Cell: a = 7.384 Å, b = 4.362 Å, c = 8.567 Å
Eu ×4 at 0.0333 0.7500 0.1790
Cd ×4 at 0.1408 0.7500 0.5634
Pt ×4 at 0.2631 0.7500 0.8740
Volume 69.0 Å³ per formula unit, formation energy -0.692 eV/atom

### Cd3EuS4
Space group R3m (No. 160), 24 atoms in the conventional cell
Cell: a = 4.205 Å, c = 42.187 Å
Eu ×3 at 0.6667 0.3333 0.0821
Cd ×3 at 0.6667 0.3333 0.3281
Cd ×3 at 0.0000 0.0000 0.2501
Cd ×3 at 0.3333 0.6667 0.1718
S ×3 at 0.6667 0.3333 0.2684
S ×3 at 0.0000 0.0000 0.1901
S ×3 at 0.3333 0.6667 0.1118
S ×3 at 0.6667 0.3333 0.0145
Volume 215.3 Å³ per formula unit, formation energy -1.080 eV/atom
Same arrangement of atoms: Ga4Bi3As, Hg3MnS4, Zn3FeS4

* * *

# Polymorphs of SrNiCeEuO6 (±1.5 kcal/mol)

1) F-43m, 129.7 Å³ per formula unit, energy above the lowest 25.5 kcal/mol; a = 8.034 Å
   Sr: 12 O at 2.84 Å
   Ce: 6 O at 2.16 Å
   Eu: 12 O at 2.84 Å
   Ni: 6 O at 1.86 Å
   O: 1 Ni at 1.86 Å, 1 Ce at 2.16 Å, 2 Sr at 2.84 Å, 2 Eu at 2.84 Å
2) P1, 131.7 Å³ per formula unit, energy above the lowest 0.0 kcal/mol; a = 7.920 Å, b = 7.951 Å, c = 8.367 Å, α = 89.7 °, β = 89.9 °, γ = 89.5 °
   Sr: 10 O at 2.44–3.39 Å
   Ce: 6 O at 2.12–2.32 Å
   Eu: 8 to 10 O at 2.26–3.28 Å
   Ni: 6 O at 1.86–2.26 Å
   O: 1 Ni at 1.86–2.26 Å, 1 Ce at 2.12–2.32 Å, 0 to 3 Sr at 2.44–3.39 Å, 0 to 3 Eu at 2.26–3.28 Å

* * *

# Polymorphs of BaCe2EuO6 (±7 meV/atom)

1) P4/mmm, 170.0 Å³ per formula unit, relative energy 121 meV/atom
   Ba: 12 O at 3.11–3.16 Å
   Ce: 6 O at 2.17–2.22 Å
   Eu: 12 O at 3.06–3.11 Å
   O: 2 Ce at 2.20 Å, 2 Eu at 3.06 Å, 2 Ba at 3.16 Å
   O: 2 Ce at 2.17 Å, 4 Eu at 3.11 Å
   O: 2 Ce at 2.22 Å, 4 Ba at 3.11 Å
2) Cmmm, 163.9 Å³ per formula unit, relative energy 47 meV/atom
   Ba: 12 O at 2.72–3.54 Å
   Ce: 6 O at 2.22–2.24 Å
   Eu: 8 O at 2.69–3.04 Å
   O: 2 Ce at 2.22 Å, 2 Eu at 3.04 Å, 2 Ba at 3.04 Å
   O: 2 Ce at 2.24 Å, 2 Eu at 2.69 Å, 2 Ba at 3.54 Å
   O: 2 Ce at 2.22 Å, 2 Ba at 2.72 Å
3) Pmc2_1, 161.9 Å³ per formula unit, relative energy 0 meV/atom
   Ba: 10 O at 2.62–3.46 Å
   Ce: 6 O at 2.22–2.27 Å
   Eu: 8 O at 2.49–2.99 Å
   O: 2 Ce at 2.27 Å, 4 Ba at 2.64–3.46 Å
   O: 2 Ce at 2.23 Å, 2 Eu at 2.49–2.63 Å
   O: 2 Ce at 2.25 Å, 2 Eu at 2.55–2.83 Å, 1 Ba at 3.18 Å
   O: 2 Ce at 2.22–2.24 Å, 2 Ba at 2.62–2.99 Å, 1 Eu at 2.99 Å

* * *

# Crystal structures (±3 kJ/mol per atom)

BaCeEuNbO6
Space group P-1 (No. 2), 20 atoms in the conventional cell
Cell: a = 5.974 Å, b = 6.008 Å, c = 8.463 Å, α = 89.48 °, β = 89.37 °, γ = 89.75 °
Ba ×2 at 0.4955 0.4740 0.2501; neighbours 11 O at 2.65–3.58 Å
Ce ×1 at 0.0000 0.5000 0.0000; neighbours 6 O at 2.34–2.36 Å
Ce ×1 at 0.5000 0.0000 0.5000; neighbours 6 O at 2.33–2.36 Å
Eu ×2 at 0.0111 0.9649 0.2521; neighbours 8 O at 2.52–3.17 Å
Nb ×1 at 0.5000 0.0000 0.0000; neighbours 6 O at 1.99–2.01 Å
Nb ×1 at 0.0000 0.5000 0.5000; neighbours 6 O at 1.99–2.01 Å
O ×2 at 0.7594 0.8022 0.9463; neighbours 1 Nb at 2.00 Å, 1 Ce at 2.36 Å, 2 Eu at 2.57–3.17 Å, 2 Ba at 2.82–3.58 Å
O ×2 at 0.7322 0.3080 0.5294; neighbours 1 Nb at 1.99 Å, 1 Ce at 2.33 Å, 2 Ba at 2.65–2.93 Å, 1 Eu at 2.91 Å
O ×2 at 0.6983 0.2606 0.9603; neighbours 1 Nb at 1.99 Å, 1 Ce at 2.34 Å, 2 Ba at 2.65–3.02 Å, 1 Eu at 2.83 Å
O ×2 at 0.8158 0.7724 0.5499; neighbours 1 Nb at 2.01 Å, 1 Ce at 2.36 Å, 2 Eu at 2.54–2.99 Å, 1 Ba at 2.90 Å
O ×2 at 0.5921 0.9996 0.2278; neighbours 1 Nb at 2.01 Å, 1 Ce at 2.36 Å, 1 Eu at 2.52 Å, 2 Ba at 2.91–3.22 Å
O ×2 at 0.9335 0.5441 0.2717; neighbours 1 Nb at 1.99 Å, 1 Ce at 2.35 Å, 1 Eu at 2.58 Å, 2 Ba at 2.66–3.39 Å
Volume 151.9 Å³ per formula unit, formation energy -3213 kJ/mol

BaCe2EuO6
Space group Pmc2_1 (No. 26), 20 atoms in the conventional cell
Cell: a = 8.651 Å, b = 6.073 Å, c = 6.164 Å
Ba ×2 at 0.5000 0.7407 0.5312; neighbours 10 O at 2.62–3.46 Å
Ce ×4 at 0.2434 0.2516 0.4972; neighbours 6 O at 2.22–2.27 Å
Eu ×2 at 0.0000 0.2397 0.9538; neighbours 8 O at 2.49–2.99 Å
O ×2 at 0.5000 0.8273 0.9795; neighbours 2 Ce at 2.27 Å, 4 Ba at 2.64–3.46 Å
O ×2 at 0.0000 0.3604 0.5436; neighbours 2 Ce at 2.23 Å, 2 Eu at 2.49–2.63 Å
O ×4 at 0.1892 0.0429 0.2046; neighbours 2 Ce at 2.25 Å, 2 Eu at 2.55–2.83 Å, 1 Ba at 3.18 Å
O ×4 at 0.2897 0.5453 0.2942; neighbours 2 Ce at 2.22–2.24 Å, 2 Ba at 2.62–2.99 Å, 1 Eu at 2.99 Å
Volume 161.9 Å³ per formula unit, formation energy -3374 kJ/mol

BaCe2EuO6
Space group P4/mmm (No. 123), 10 atoms in the conventional cell
Cell: a = 4.397 Å, c = 8.794 Å
Ba ×1 at 0.0000 0.0000 0.0000; neighbours 12 O at 3.11–3.16 Å
Ce ×2 at 0.5000 0.5000 0.7471; neighbours 6 O at 2.17–2.22 Å
Eu ×1 at 0.0000 0.0000 0.5000; neighbours 12 O at 3.06–3.11 Å
O ×4 at 0.0000 0.5000 0.7426; neighbours 2 Ce at 2.20 Å, 2 Eu at 3.06 Å, 2 Ba at 3.16 Å
O ×1 at 0.5000 0.5000 0.5000; neighbours 2 Ce at 2.17 Å, 4 Eu at 3.11 Å
O ×1 at 0.5000 0.5000 0.0000; neighbours 2 Ce at 2.22 Å, 4 Ba at 3.11 Å
Volume 170.0 Å³ per formula unit, formation energy -3257 kJ/mol

BaCe2EuO6
Space group Cmmm (No. 65), 20 atoms in the conventional cell
Cell: a = 8.556 Å, b = 8.629 Å, c = 4.441 Å
Ba ×2 at 0.0000 0.0000 0.5000; neighbours 12 O at 2.72–3.54 Å
Ce ×4 at 0.7500 0.2500 0.0000; neighbours 6 O at 2.22–2.24 Å
Eu ×2 at 0.5000 0.0000 0.5000; neighbours 8 O at 2.69–3.04 Å
O ×4 at 0.2500 0.7500 0.5000; neighbours 2 Ce at 2.22 Å, 2 Eu at 3.04 Å, 2 Ba at 3.04 Å
O ×4 at 0.3225 0.0000 0.0000; neighbours 2 Ce at 2.24 Å, 2 Eu at 2.69 Å, 2 Ba at 3.54 Å
O ×4 at 0.5000 0.3171 0.0000; neighbours 2 Ce at 2.22 Å, 2 Ba at 2.72 Å
Volume 163.9 Å³ per formula unit, formation energy -3328 kJ/mol

BaCe4EuO12
Space group Pm (No. 6), 18 atoms in the conventional cell
Cell: a = 6.047 Å, b = 8.695 Å, c = 6.154 Å, β = 96.25 °
Ba ×1 at 0.5368 0.0000 0.5766; neighbours 10 O at 2.62–3.44 Å
Ce ×2 at 0.4716 0.2688 0.0332; neighbours 6 O at 2.11–2.61 Å
Ce ×2 at 0.0225 0.7487 0.4618; neighbours 6 O at 2.19–2.58 Å
Eu ×1 at 0.9556 0.5000 0.9204; neighbours 6 O at 2.20–2.49 Å
O ×2 at 0.6787 0.2102 0.3201; neighbours 2 Ce at 2.11–2.19 Å, 1 Ba at 2.62 Å
O ×2 at 0.3117 0.2499 0.7101; neighbours 2 Ce at 2.12–2.19 Å, 1 Ba at 2.74 Å
O ×2 at 0.8038 0.2442 0.7987; neighbours 1 Eu at 2.49 Å, 2 Ce at 2.58–2.61 Å, 1 Ba at 2.92 Å
O ×2 at 0.1502 0.3250 0.1534; neighbours 2 Ce at 2.21 Å, 1 Eu at 2.32 Å
O ×1 at 0.4691 0.0000 0.0205; neighbours 2 Ce at 2.34 Å, 2 Ba at 2.81–3.40 Å
O ×1 at 0.6155 0.5000 0.0179; neighbours 2 Ce at 2.20 Å, 1 Eu at 2.20 Å
O ×1 at 0.0803 0.0000 0.4581; neighbours 2 Ce at 2.21 Å, 2 Ba at 2.78–3.44 Å
O ×1 at 0.9743 0.5000 0.5607; neighbours 1 Eu at 2.23 Å, 2 Ce at 2.27 Å
Volume 321.7 Å³ per formula unit, formation energy -5078 kJ/mol

BaCeEuSbO6
Space group P222 (No. 16), 40 atoms in the conventional cell
Cell: a = 8.452 Å, b = 8.489 Å, c = 8.502 Å
Ba ×1 at 0.5000 0.0000 0.0000; neighbours 12 O at 2.91–3.10 Å
Ba ×1 at 0.0000 0.5000 0.5000; neighbours 12 O at 2.88–3.17 Å
Ba ×1 at 0.0000 0.0000 0.5000; neighbours 12 O at 2.75–3.46 Å
Ba ×1 at 0.0000 0.0000 0.0000; neighbours 12 O at 2.71–3.36 Å
Ce ×4 at 0.2513 0.7483 0.7503; neighbours 6 O at 2.31–2.36 Å
Eu ×1 at 0.5000 0.5000 0.5000; neighbours 12 O at 2.61–3.26 Å
Eu ×1 at 0.0000 0.5000 0.0000; neighbours 8 O at 2.56–3.13 Å
Eu ×1 at 0.5000 0.5000 0.0000; neighbours 8 O at 2.65–2.88 Å
Eu ×1 at 0.5000 0.0000 0.5000; neighbours 12 O at 2.55–3.30 Å
Sb ×4 at 0.7462 0.2524 0.2508; neighbours 6 O at 1.98–2.00 Å
O ×4 at 0.5187 0.2099 0.2859; neighbours 1 Sb at 1.98 Å, 1 Ce at 2.31 Å, 2 Eu at 2.55–3.07 Å, 1 Ba at 3.02 Å
O ×4 at 0.7814 0.0214 0.2324; neighbours 1 Sb at 1.99 Å, 1 Ce at 2.34 Å, 3 Ba at 2.71–3.10 Å, 1 Eu at 3.30 Å
O ×4 at 0.7106 0.2702 0.0206; neighbours 1 Sb at 1.99 Å, 1 Ce at 2.33 Å, 2 Eu at 2.65–3.13 Å, 2 Ba at 2.91–3.36 Å
O ×4 at 0.9766 0.2914 0.2167; neighbours 1 Sb at 2.00 Å, 1 Ce at 2.36 Å, 1 Eu at 2.56 Å, 3 Ba at 3.00–3.46 Å
O ×4 at 0.7044 0.4809 0.2707; neighbours 1 Sb at 1.98 Å, 1 Ce at 2.31 Å, 2 Eu at 2.61–2.88 Å, 1 Ba at 3.17 Å
O ×4 at 0.7826 0.2399 0.4806; neighbours 1 Sb at 1.98 Å, 1 Ce at 2.31 Å, 2 Ba at 2.75–2.88 Å, 2 Eu at 3.14–3.26 Å
Volume 152.5 Å³ per formula unit, formation energy -2831 kJ/mol

* * *

# Polymorphs of SrCeEuNbO6 (±7 meV/atom)

a) F-43m, 153.6 Å³ per formula unit, energy above the lowest 135 meV/atom; a = 8.501 Å
   Sr: 12 O at 3.01 Å
   Ce: 6 O at 2.28 Å
   Eu: 12 O at 3.01 Å
   Nb: 6 O at 1.97 Å
   O: 1 Nb at 1.97 Å, 1 Ce at 2.28 Å, 2 Sr at 3.01 Å, 2 Eu at 3.01 Å
b) P-4n2, 147.5 Å³ per formula unit, energy above the lowest 47 meV/atom; a = 5.858 Å, c = 8.597 Å
   Sr: 8 O at 2.61–2.93 Å
   Ce: 6 O at 2.30–2.33 Å
   Eu: 8 O at 2.61–2.93 Å
   Nb: 6 O at 1.98 Å
   O: 1 Nb at 1.98 Å, 1 Ce at 2.30–2.33 Å, 1 to 2 Sr at 2.61–2.93 Å, 1 to 2 Eu at 2.61–2.93 Å
c) P-1, 146.1 Å³ per formula unit, energy above the lowest 0 meV/atom; a = 5.839 Å, b = 6.005 Å, c = 8.336 Å, α = 90.0 °, β = 89.7 °, γ = 90.0 °
   Sr: 8 O at 2.48–3.01 Å
   Ce: 6 O at 2.34–2.36 Å
   Eu: 8 O at 2.47–3.01 Å
   Nb: 6 O at 1.99–2.01 Å
   O: 1 Nb at 1.99–2.01 Å, 1 Ce at 2.34–2.36 Å, 1 to 2 Sr at 2.48–3.01 Å, 1 to 2 Eu at 2.47–3.01 Å